Lowest-energy products of mixtures of solids, 0 K (calculated, machine-learned potential)

MgCl2 + 2 LiCl → Li2MgCl4   −1 ± 1.2 kcal/mol
2 Ga2Se3 + 3 Th → 4 Ga + 3 ThSe2   −248 ± 11 kcal/mol
AgF + CoF3 → AgF2 + CoF2   −1 ± 1 kcal/mol
HgF2 + GeF2 → Hg + GeF4   −39 ± 3 kcal/mol
In2S3 + 2 CuS → S + 2 CuInS2   −11 ± 7 kcal/mol
PuTe2 + Sm2Te3: no products of lower energy found
FeF2 + HfF4: no products of lower energy found
NdCl3 + 3 Li → Nd + 3 LiCl   −46 ± 3 kcal/mol


Solid-state reactions, energies at 0 K

MgCl2 + ZnF2 -> MgF2 + ZnCl2   -1.36 ± 0.04 eV
CaI2 + BaCl2 -> CaCl2 + BaI2   -0.09 ± 0.04 eV


MgCl2 + 6 NaCl = Na6MgCl8   -0.05 ± 0.11 eV
Li2O + RuO2 = Li2RuO3   -0.56 ± 0.1 eV


Coordination of Mg by Cl alone, 64 crystal sites

neighbours  share
6           83%
4           11%
5           5%
other       2%


Solid-state reactions, energies at 0 K

3 MgCl2 + La2S3 → 3 MgS + 2 LaCl3   −30 ± 30 kJ/mol
3 Li2Se + 2 GdCl3 → 6 LiCl + Gd2Se3   −211 ± 50 kJ/mol
GaCl3 + LaBr3 → GaBr3 + LaCl3   −42 ± 6 kJ/mol
2 LiI + BaTe → Li2Te + BaI2   −8 ± 17 kJ/mol


Bond lengths by coordination number

Mg(II)–Cl: neighbours 6; average length, median 2.49 Å; average length, middle 80% 2.45–2.51 Å; crystals 27; example NaMgCl3. Ca(II)–Cl: neighbours 6; average length, median 2.69 Å; average length, middle 80% 2.66–2.73 Å; crystals 13; example RbCaCl3. Sr(II)–Cl: neighbours 6; average length, median 2.84 Å; average length, middle 80% 2.80–2.88 Å; crystals 8; example RbSrCl3. Ba(II)–Cl: neighbours 6; average length, median 3.12 Å; average length, middle 80% 3.09–3.13 Å; crystals 4; example Ba2Y7Cl25.


Lowest-energy products of mixtures of solids, 0 K

MgCl2 + GeCl4: no products of lower energy found
CrI3 + ZnI2: no products of lower energy found
HfSe2 + OsSe2: no products of lower energy found
CuO + Re2O7: no products of lower energy found
3 Ta2O5 + 6 MgO -> Mg4Ta2O9 + 2 MgTa2O6   -205 ± 50 kJ/mol
HfBr4 + Pd: no products of lower energy found
OsCl4 + AuCl3: no products of lower energy found
YF3 + DyF3: no products of lower energy found


MgCl2 + Cu: no products of lower energy found
2 WO3 + Fe → WO2 + FeWO4   −72 ± 17 kJ/mol
2 Eu2S3 + 2 HfS2 → Eu3S4 + HfS3 + EuHfS3   −43 ± 40 kJ/mol
AsBr3 + YbBr3: no products of lower energy found
ScBr3 + Tb → Sc + TbBr3   −71 ± 10 kJ/mol
Co2S3 + SrS: no products of lower energy found